Lowest-energy products of mixtures of solids, 0 K (computed, machine-learned potential)

LuI3 + ZnI2: no products of lower energy found
Al2S3 + Ir2S3: no products of lower energy found

* * *

LuI3 + TmI3: no products of lower energy found

HgSe + Sc2Se3: no products of lower energy found

2 CrF3 + 3 Be = 2 Cr + 3 BeF2
Formation energies (kcal/mol): CrF3 -274; Be 0; Cr 0; BeF2 -247.
ΔE = 2×(0) + 3×(-247) − 2×(-274) − 3×(0) = -193 ± 5 kcal/mol

4 UF6 + 3 Hf = 3 HfF4 + 4 UF3
Formation energies (kcal/mol): UF6 -534.1; Hf 0.0; HfF4 -463.9; UF3 -360.0.
ΔE = 3×(-463.9) + 4×(-360.0) − 4×(-534.1) − 3×(0.0) ≈ -695 ± 14 kcal/mol

BaS + PtS: no products of lower energy found

3 SiSe2 + 4 Dy = 3 Si + 2 Dy2Se3
Formation energies (kcal/mol): SiSe2 -36; Dy 0; Si 0; Dy2Se3 -250.
ΔE = 3×(0) + 2×(-250) − 3×(-36) − 4×(0) = -392 ± 11 kcal/mol

TlF + Au: no products of lower energy found

WBr6 + SmBr3: no products of lower energy found

20 CeTe2 + W = 2 Ce10Te19 + WTe2
Formation energies (kcal/mol): CeTe2 -107.21; W 0.00; Ce10Te19 -1068.89; WTe2 -10.77.
ΔE = 2×(-1068.89) + 1×(-10.77) − 20×(-107.21) − 1×(0.00) ≈ -4 ± 40 kcal/mol

3 CdTe + 2 Pr = 3 Cd + Pr2Te3
Formation energies (kcal/mol): CdTe -24.5; Pr 0.0; Cd 0.0; Pr2Te3 -198.4.
ΔE = 3×(0.0) + 1×(-198.4) − 3×(-24.5) − 2×(0.0) ≈ -125 ± 7 kcal/mol

* * *

Crystal structure (±5 kJ/mol per atom)

LaLuIn2
Space group Fm-3m (No. 225), 16 atoms in the conventional cell
Cell: a = 7.581 Å
La ×4 at 0.0000 0.5000 0.5000; neighbours 8 In at 3.28 Å, 6 Lu at 3.79 Å
Lu ×4 at 0.0000 0.5000 0.0000; neighbours 8 In at 3.28 Å, 6 La at 3.79 Å
In ×8 at 0.2500 0.2500 0.7500; neighbours 4 La at 3.28 Å, 4 Lu at 3.28 Å
Volume 108.9 Å³ per formula unit, formation energy -210 kJ/mol

* * *

Polymorphs of Lu2Ni2In (±3 kJ/mol)

a) Cmmm, 95.2 Å³ per formula unit, energy above the lowest 0.0 kJ/mol
   Lu: 6 Ni at 2.76–2.88 Å, 4 In at 3.25 Å, 7 Lu at 3.55–3.88 Å
   In: 2 Ni at 2.73 Å, 8 Lu at 3.25 Å
   Ni: 2 Ni at 2.42 Å, 1 In at 2.73 Å, 6 Lu at 2.76–2.88 Å
b) P4/mbm, 92.9 Å³ per formula unit, energy above the lowest 5.7 kJ/mol
   Lu: 6 Ni at 2.75–2.80 Å, 4 In at 3.21 Å, 7 Lu at 3.54–3.79 Å
   In: 4 Ni at 2.88 Å, 8 Lu at 3.21 Å, 2 In at 3.54 Å
   Ni: 1 Ni at 2.49 Å, 6 Lu at 2.75–2.80 Å, 2 In at 2.88 Å

* * *

Crystal structures (±5 kJ/mol per atom)

### Lu4Ir
Space group C2/m (No. 12), 10 atoms in the conventional cell
Cell: a = 11.898 Å, b = 3.478 Å, c = 8.369 Å, β = 133.74 °
Lu ×4 at 0.2538 0.5000 0.1761
Lu ×4 at 0.5744 0.0000 0.3397
Ir ×2 at 0.0000 0.0000 0.0000
Volume 125.1 Å³ per formula unit, formation energy -184 kJ/mol

### NdH10C21O11F15
Space group P-1 (No. 2), 116 atoms in the conventional cell
Cell: a = 7.639 Å, b = 9.130 Å, c = 18.115 Å, α = 81.32 °, β = 84.43 °, γ = 89.03 °
Nd ×2 at 0.4867 0.2048 0.4153
H ×2 at 0.3822 0.1363 0.2693
H ×2 at 0.8427 0.2097 0.4787
H ×2 at 0.1244 0.1926 0.4981
H ×2 at 0.2204 0.5432 0.6189
H ×2 at 0.8719 0.1554 0.3994
H ×2 at 0.1927 0.1375 0.3111
H ×2 at 0.0356 0.6280 0.4397
H ×2 at 0.0028 0.6047 0.5278
H ×2 at 0.1929 0.0267 0.5046
H ×2 at 0.3894 0.4783 0.5801
C ×2 at 0.0384 0.4949 0.2203
C ×2 at 0.7064 0.1748 0.1464
C ×2 at 0.3074 0.1964 0.7085
C ×2 at 0.2958 0.1899 0.7857
C ×2 at 0.0379 0.1555 0.0741
C ×2 at 0.3804 0.8102 0.2970
C ×2 at 0.1832 0.4751 0.2624
C ×2 at 0.8935 0.1667 0.0330
C ×2 at 0.4486 0.1817 0.8217
C ×2 at 0.7268 0.1761 0.0695
C ×2 at 0.0558 0.5100 0.1427
C ×2 at 0.3680 0.4897 0.1437
C ×2 at 0.4683 0.1958 0.6661
C ×2 at 0.1630 0.4553 0.3471
C ×2 at 0.0144 0.1542 0.1510
C ×2 at 0.2211 0.5073 0.1041
C ×2 at 0.8486 0.1642 0.1902
C ×2 at 0.4774 0.1952 0.5828
C ×2 at 0.8243 0.1640 0.2743
C ×2 at 0.3886 0.8183 0.2197
C ×2 at 0.3479 0.4733 0.2214
O ×2 at 0.3176 0.1286 0.3180
O ×2 at 0.9572 0.1683 0.3090
O ×2 at 0.7937 0.1461 0.4468
O ×2 at 0.4548 0.3138 0.5403
O ×2 at 0.2910 0.4052 0.3813
O ×2 at 0.0187 0.4920 0.3788
O ×2 at 0.5067 0.0743 0.5585
O ×2 at 0.1997 0.1237 0.4729
O ×2 at 0.6679 0.1592 0.3038
O ×2 at 0.6561 0.4371 0.3969
O ×2 at 0.0284 0.6791 0.4833
F ×2 at 0.2378 0.5210 0.0300
F ×2 at 0.5606 0.8264 0.1045
F ×2 at 0.2234 0.8078 0.3359
F ×2 at 0.1255 0.5034 0.7477
F ×2 at 0.1402 0.1892 0.8254
F ×2 at 0.1610 0.1431 0.1855
F ×2 at 0.0857 0.8311 0.0404
F ×2 at 0.4956 0.4582 0.2550
F ×2 at 0.0856 0.4744 0.8951
F ×2 at 0.5878 0.1875 0.0308
F ×2 at 0.5400 0.1849 0.1754
F ×2 at 0.5273 0.4892 0.1073
F ×2 at 0.1982 0.1458 0.0398
F ×2 at 0.1595 0.1993 0.6750
F ×2 at 0.2425 0.8247 0.1851
Volume 621.6 Å³ per formula unit, formation energy -6007 kJ/mol

* * *

Crystal structures (±1.2 kcal/mol per atom)

Lu2IrAg
Space group Fm-3m (No. 225), 16 atoms in the conventional cell
Cell: a = 6.817 Å
Lu ×8 at 0.7500 0.7500 0.2500; neighbours 4 Ag at 2.95 Å, 4 Ir at 2.95 Å, 6 Lu at 3.41 Å
Ag ×4 at 0.0000 0.0000 0.0000; neighbours 8 Lu at 2.95 Å, 6 Ir at 3.41 Å
Ir ×4 at 0.5000 0.5000 0.5000; neighbours 8 Lu at 2.95 Å, 6 Ag at 3.41 Å
Volume 79.2 Å³ per formula unit, formation energy -59 kcal/mol

---

N2O
Space group P2_13 (No. 198), 12 atoms in the conventional cell
Cell: a = 5.577 Å
N ×4 at 0.5020 0.4980 0.9980; neighbours 1 N at 1.12 Å, 1 O at 1.18 Å
N ×4 at 0.3855 0.6145 0.1145; neighbours 1 N at 1.12 Å
O ×4 at 0.6245 0.3755 0.8755; neighbours 1 N at 1.18 Å
Volume 43.4 Å³ per formula unit, formation energy 12 kcal/mol

---

RbSn
Space group I4_1/acd (No. 142), 64 atoms in the conventional cell, origin choice 2
Cell: a = 11.613 Å, c = 19.023 Å
Rb ×16 at 0.3597 0.5000 0.2500; neighbours 8 Sn at 3.86–3.90 Å, 8 Rb at 3.96–5.09 Å
Rb ×16 at 0.8797 0.1297 0.1250; neighbours 6 Sn at 3.78–3.93 Å, 7 Rb at 3.95–4.92 Å
Sn ×32 at 0.0638 0.1401 0.4296; neighbours 3 Sn at 2.95 Å, 7 Rb at 3.78–3.93 Å
Volume 80.2 Å³ per formula unit, formation energy -16 kcal/mol

---

CeP2
Space group Cc (No. 9), 48 atoms in the conventional cell
Cell: a = 12.303 Å, b = 13.731 Å, c = 8.672 Å, β = 134.71 °
Ce ×4 at 0.7846 0.4610 0.1516; neighbours 10 P at 2.92–3.58 Å, 8 Ce at 3.86–4.73 Å
Ce ×4 at 0.6807 0.0431 0.2422; neighbours 9 P at 2.93–3.10 Å, 9 Ce at 3.78–4.99 Å
Ce ×4 at 0.6078 0.2736 0.3963; neighbours 10 P at 2.93–3.48 Å, 9 Ce at 3.78–4.99 Å
Ce ×4 at 0.4043 0.3077 0.5911; neighbours 9 P at 2.90–3.15 Å, 8 Ce at 3.91–4.65 Å
P ×4 at 0.9933 0.1284 0.5025; neighbours 2 P at 2.23–2.30 Å, 4 Ce at 2.95–3.08 Å
P ×4 at 0.9733 0.0318 0.6976; neighbours 2 P at 2.19–2.30 Å, 4 Ce at 2.93–3.15 Å
P ×4 at 0.8894 0.3699 0.5508; neighbours 1 P at 2.22 Å, 5 Ce at 2.94–3.07 Å
P ×4 at 0.8166 0.1154 0.6876; neighbours 1 P at 2.19 Å, 5 Ce at 2.93–3.10 Å
P ×4 at 0.8173 0.2455 0.3332; neighbours 2 P at 2.22 Å, 5 Ce at 3.01–3.48 Å
P ×4 at 0.2186 0.1324 0.2902; neighbours 1 P at 2.22 Å, 5 Ce at 2.92–3.07 Å
P ×4 at 0.5825 0.1220 0.8366; neighbours 1 P at 2.23 Å, 5 Ce at 2.94–3.05 Å
P ×4 at 0.4676 0.1272 0.4923; neighbours 2 P at 2.22–2.23 Å, 5 Ce at 2.90–3.58 Å
Volume 65.1 Å³ per formula unit, formation energy -83 kcal/mol

---

K4LiC2O6
Space group P1 (No. 1), 13 atoms in the conventional cell
Cell: a = 5.752 Å, b = 6.362 Å, c = 9.108 Å, α = 82.13 °, β = 75.97 °, γ = 68.43 °
K ×1 at 0.3747 0.9857 0.2761; neighbours 5 O at 2.60–2.89 Å
K ×1 at 0.6897 0.9513 0.6733; neighbours 6 O at 2.72–3.07 Å
K ×1 at 0.4218 0.5594 0.6021; neighbours 5 O at 2.59–2.75 Å
K ×1 at 0.9099 0.1639 0.9845; neighbours 3 O at 2.60–3.07 Å
Li ×1 at 0.0091 0.4720 0.4812; neighbours 4 O at 1.92–1.96 Å
C ×1 at 0.9067 0.8133 0.3572; neighbours 3 O at 1.26–1.30 Å
C ×1 at 0.1179 0.1536 0.6361; neighbours 3 O at 1.27–1.30 Å
O ×1 at 0.7488 0.7029 0.3935; neighbours 1 C at 1.30 Å, 1 Li at 1.92 Å, 3 K at 2.60–3.07 Å
O ×1 at 0.2891 0.2136 0.5368; neighbours 1 C at 1.30 Å, 1 Li at 1.94 Å, 3 K at 2.75–2.80 Å
O ×1 at 0.1781 0.9712 0.7183; neighbours 1 C at 1.27 Å, 4 K at 2.70–2.98 Å
O ×1 at 0.0858 0.7525 0.4351; neighbours 1 C at 1.30 Å, 1 Li at 1.96 Å, 3 K at 2.59–2.78 Å
O ×1 at 0.8867 0.9717 0.2555; neighbours 1 C at 1.26 Å, 3 K at 2.60–2.89 Å
O ×1 at 0.8817 0.2889 0.6503; neighbours 1 C at 1.30 Å, 1 Li at 1.96 Å, 3 K at 2.68–3.07 Å
Volume 300.3 Å³ per formula unit, formation energy -529 kcal/mol

---

Ba2Cu4EuO8
Space group Cmmm (No. 65), 30 atoms in the conventional cell
Cell: a = 3.863 Å, b = 27.143 Å, c = 3.849 Å
Ba ×4 at 0.5000 0.3647 0.0000; neighbours 10 O at 2.74–2.96 Å
Eu ×2 at 0.5000 0.5000 0.0000; neighbours 8 O at 2.41 Å
Cu ×4 at 0.5000 0.0625 0.5000; neighbours 5 O at 1.94–2.26 Å
Cu ×4 at 0.5000 0.2131 0.5000; neighbours 4 O at 1.83–1.94 Å
O ×4 at 0.5000 0.1458 0.5000; neighbours 2 Cu at 1.83–2.26 Å, 4 Ba at 2.74 Å
O ×4 at 0.5000 0.4464 0.5000; neighbours 2 Cu at 1.95 Å, 2 Eu at 2.41 Å, 2 Ba at 2.94 Å
O ×4 at 0.5000 0.2820 0.5000; neighbours 3 Cu at 1.87–1.94 Å, 2 Ba at 2.96 Å
O ×4 at 0.5000 0.0537 0.0000; neighbours 2 Cu at 1.94 Å, 2 Eu at 2.42 Å, 2 Ba at 2.94 Å
Volume 201.8 Å³ per formula unit, formation energy -644 kcal/mol

---

Ni3OF5
Space group Pmn2_1 (No. 31), 18 atoms in the conventional cell
Cell: a = 9.152 Å, b = 4.620 Å, c = 4.613 Å
Ni ×2 at 0.5000 0.7325 0.9862; neighbours 1 O at 1.90 Å, 5 F at 2.00–2.02 Å
Ni ×4 at 0.6617 0.2527 0.5084; neighbours 1 O at 1.92 Å, 5 F at 1.99–2.02 Å
O ×2 at 0.0000 0.5606 0.1959; neighbours 3 Ni at 1.90 Å
F ×2 at 0.5000 0.0413 0.2970; neighbours 3 Ni at 2.02 Å
F ×4 at 0.6673 0.5500 0.1970; neighbours 3 Ni at 1.99–2.01 Å
F ×4 at 0.8312 0.0593 0.3050; neighbours 3 Ni at 1.99–2.02 Å
Volume 97.5 Å³ per formula unit, formation energy -403 kcal/mol

---

Ba3NdB9O18
Space group P6_3/m (No. 176), 62 atoms in the conventional cell
Cell: a = 7.201 Å, c = 17.032 Å
Ba ×4 at 0.3333 0.6667 0.3672; neighbours 9 O at 2.70–3.01 Å
Ba ×2 at 0.0000 0.0000 0.2500; neighbours 12 O at 2.73–3.34 Å
Nd ×2 at 0.0000 0.0000 0.5000; neighbours 6 O at 2.35 Å
B ×12 at 0.8389 0.2907 0.4147; neighbours 3 O at 1.32–1.40 Å
B ×6 at 0.6221 0.1167 0.2500; neighbours 3 O at 1.32–1.41 Å
O ×6 at 0.8332 0.2911 0.2500; neighbours 2 B at 1.40 Å, 1 Ba at 2.89 Å
O ×6 at 0.3316 0.4128 0.2500; neighbours 1 B at 1.32 Å, 3 Ba at 2.70–2.73 Å
O ×12 at 0.0029 0.2561 0.4136; neighbours 1 B at 1.32 Å, 1 Nd at 2.35 Å, 2 Ba at 2.83–3.34 Å
O ×12 at 0.6254 0.1247 0.4160; neighbours 2 B at 1.40 Å, 1 Ba at 3.01 Å
Volume 382.4 Å³ per formula unit, formation energy -2171 kcal/mol

* * *

Crystal structure (±0.7 kcal/mol per atom)

K3LuP2O8
Space group P2_1/m (No. 11), 28 atoms in the conventional cell
Cell: a = 7.309 Å, b = 5.564 Å, c = 9.230 Å, β = 90.76 °
K ×2; neighbours 10 O at 2.66–3.02 Å
K ×2; neighbours 11 O at 2.56–3.26 Å
K ×2; neighbours 9 O at 2.64–2.98 Å
Lu ×2; neighbours 7 O at 2.20–2.51 Å
P ×2; neighbours 4 O at 1.53–1.54 Å
P ×2; neighbours 4 O at 1.52–1.54 Å
O ×2; neighbours 1 P at 1.53 Å, 1 Lu at 2.29 Å, 1 K at 2.56 Å
O ×2; neighbours 1 P at 1.54 Å, 1 Lu at 2.51 Å, 4 K at 2.64–2.97 Å
O ×4; neighbours 1 P at 1.54 Å, 1 Lu at 2.29 Å, 4 K at 2.70–3.26 Å
O ×4; neighbours 1 P at 1.54 Å, 1 Lu at 2.20 Å, 4 K at 2.78–3.05 Å
O ×2; neighbours 1 P at 1.54 Å, 1 Lu at 2.36 Å, 4 K at 2.69–3.02 Å
O ×2; neighbours 1 P at 1.52 Å, 5 K at 2.66–2.93 Å
Volume 187.7 Å³ per formula unit, formation energy -944 kcal/mol

* * *

Polymorphs of KLu3F10 (±7 meV/atom)

a) Fm-3m, 180.0 Å³ per formula unit, energy above the lowest 0 meV/atom; a = 11.292 Å
   K: 16 F at 2.70–3.13 Å
   Lu: 8 F at 2.15–2.30 Å
   F: 2 to 3 Lu at 2.15–2.30 Å, 1 to 2 K at 2.70–3.13 Å

b) P6_3mc, 180.2 Å³ per formula unit, energy above the lowest 2 meV/atom; a = 7.985 Å, c = 13.057 Å
   K: 15 to 16 F at 2.68–3.16 Å
   Lu: 8 F at 2.15–2.31 Å
   F: 2 to 3 Lu at 2.15–2.31 Å, 0 to 2 K at 2.68–3.16 Å